Relaxed crystal structures (computed, from a machine-learned potential, ±1.2 kcal/mol per atom)

### DyYFe2O6
Space group Pmc2_1 (No. 26), 20 atoms in the conventional cell
Cell: a = 7.574 Å, b = 5.265 Å, c = 5.591 Å
Dy ×2 at 0.5000 0.2691 0.9300; neighbours 9 O at 2.23–3.18 Å
Y ×2 at 0.0000 0.2313 0.0707; neighbours 9 O at 2.23–3.19 Å
Fe ×4 at 0.7509 0.7503 0.0003; neighbours 6 O at 1.99–2.03 Å
O ×4 at 0.8076 0.0585 0.8049; neighbours 2 Fe at 2.00–2.02 Å, 2 Y at 2.27–2.48 Å, 1 Dy at 2.67 Å
O ×4 at 0.3073 0.4414 0.1948; neighbours 2 Fe at 2.01–2.03 Å, 2 Dy at 2.27–2.49 Å, 1 Y at 2.67 Å
O ×2 at 0.0000 0.3627 0.4592; neighbours 2 Fe at 1.99 Å, 3 Y at 2.23–3.19 Å
O ×2 at 0.5000 0.1384 0.5401; neighbours 2 Fe at 2.00 Å, 3 Dy at 2.23–3.18 Å
Volume 111.5 Å³ per formula unit, formation energy -664 kcal/mol

---

### Dy6FeSb2
Space group P-62m (No. 189), 9 atoms in the conventional cell
Cell: a = 8.097 Å, c = 4.117 Å
Dy ×3 at 0.2367 0.0000 0.0000; neighbours 2 Fe at 2.81 Å, 2 Sb at 3.16 Å, 10 Dy at 3.32–4.12 Å
Dy ×3 at 0.5977 0.0000 0.5000; neighbours 4 Sb at 3.21 Å, 1 Fe at 3.26 Å, 12 Dy at 3.50–4.27 Å
Fe ×1 at 0.0000 0.0000 0.5000; neighbours 9 Dy at 2.81–3.26 Å
Sb ×2 at 0.3333 0.6667 0.0000; neighbours 9 Dy at 3.16–3.21 Å
Volume 233.7 Å³ per formula unit, formation energy -139 kcal/mol

---

### DyFe10Si2
Space group Immm (No. 71), 26 atoms in the conventional cell
Cell: a = 4.744 Å, b = 8.306 Å, c = 8.379 Å
Dy ×2 at 0.5000 0.0000 0.5000; neighbours 16 Fe at 2.95–3.18 Å, 4 Si at 3.07 Å, 2 Dy at 4.74 Å
Fe ×4 at 0.5000 0.0000 0.8606; neighbours 11 Fe at 2.34–2.90 Å, 2 Si at 2.60 Å, 1 Dy at 3.02 Å
Fe ×4 at 0.0000 0.1448 0.0000; neighbours 11 Fe at 2.40–2.90 Å, 2 Si at 2.55 Å, 1 Dy at 2.95 Å
Fe ×4 at 0.5000 0.7116 0.0000; neighbours 9 Fe at 2.43–3.52 Å, 2 Si at 2.62 Å, 2 Dy at 2.95 Å
Fe ×8 at 0.2500 0.2500 0.7500; neighbours 8 Fe at 2.37–2.56 Å, 2 Si at 2.40 Å, 2 Dy at 3.18 Å
Si ×4 at 0.0000 0.0000 0.2677; neighbours 10 Fe at 2.40–2.62 Å, 2 Dy at 3.07 Å
Volume 165.1 Å³ per formula unit, formation energy -58 kcal/mol

---

### Dy2Fe4Si9
Space group P-3m1 (No. 164), 15 atoms in the conventional cell
Cell: a = 3.952 Å, c = 15.867 Å
Dy ×2 at 0.3333 0.6667 0.2415; neighbours 8 Si at 2.86–3.14 Å, 6 Fe at 3.18–3.52 Å, 6 Dy at 3.95 Å
Fe ×2 at 0.3333 0.6667 0.5892; neighbours 10 Si at 2.31–2.68 Å, 3 Dy at 3.52 Å
Fe ×2 at 0.6667 0.3333 0.1023; neighbours 7 Si at 2.31–2.47 Å, 3 Dy at 3.18 Å
Si ×2 at 0.3333 0.6667 0.4326; neighbours 4 Fe at 2.31–2.48 Å, 6 Si at 2.52–2.63 Å, 1 Dy at 3.03 Å
Si ×2 at 0.6667 0.3333 0.9567; neighbours 4 Fe at 2.31–2.47 Å, 3 Si at 2.64 Å, 1 Dy at 3.14 Å
Si ×2 at 0.0000 0.0000 0.6498; neighbours 4 Si at 2.38–2.63 Å, 3 Fe at 2.48 Å, 3 Dy at 2.86 Å
Si ×2 at 0.0000 0.0000 0.1270; neighbours 3 Fe at 2.32 Å, 3 Si at 2.64 Å, 3 Dy at 2.92 Å
Si ×1 at 0.0000 0.0000 0.5000; neighbours 8 Si at 2.38–2.52 Å, 6 Fe at 2.68 Å
Volume 214.6 Å³ per formula unit, formation energy -83 kcal/mol

---

### Dy4Fe29Si5
Space group P-1 (No. 2), 38 atoms in the conventional cell
Cell: a = 6.379 Å, b = 6.389 Å, c = 12.758 Å, α = 83.21 °, β = 81.58 °, γ = 83.23 °
Dy ×2 at 0.3563 0.3280 0.6760; neighbours 17 Fe at 2.88–3.26 Å, 2 Si at 3.06–3.43 Å, 2 Dy at 3.83–4.75 Å
Dy ×2 at 0.3464 0.3391 0.1753; neighbours 18 Fe at 2.90–3.36 Å, 1 Si at 3.02 Å, 2 Dy at 3.83–4.75 Å
Fe ×2 at 0.6723 0.6625 0.5749; neighbours 2 Si at 2.34–2.64 Å, 7 Fe at 2.44–2.59 Å, 3 Dy at 3.15–3.23 Å
Fe ×2 at 0.6639 0.6631 0.0779; neighbours 8 Fe at 2.40–2.57 Å, 1 Si at 2.54 Å, 3 Dy at 3.09–3.24 Å
Fe ×2 at 0.1580 0.6575 0.8329; neighbours 8 Fe at 2.38–2.56 Å, 1 Si at 2.56 Å, 3 Dy at 3.11–3.23 Å
Fe ×2 at 0.1474 0.6679 0.3352; neighbours 2 Si at 2.36–2.62 Å, 7 Fe at 2.44–2.60 Å, 3 Dy at 3.13–3.23 Å
Fe ×2 at 0.6560 0.1506 0.8258; neighbours 8 Fe at 2.43–2.72 Å, 1 Si at 2.63 Å, 3 Dy at 2.94–3.26 Å
Fe ×2 at 0.6436 0.1618 0.3241; neighbours 8 Fe at 2.45–2.70 Å, 1 Si at 2.50 Å, 3 Dy at 2.92–3.26 Å
Fe ×2 at 0.3198 0.6769 0.5068; neighbours 2 Si at 2.46–2.75 Å, 8 Fe at 2.47–3.03 Å, 2 Dy at 2.88–2.93 Å
Fe ×2 at 0.3129 0.6846 0.0047; neighbours 9 Fe at 2.45–3.15 Å, 2 Si at 2.91–2.98 Å, 2 Dy at 2.92 Å
Fe ×2 at 0.9932 0.3119 0.8425; neighbours 9 Fe at 2.45–3.09 Å, 2 Si at 2.90–2.98 Å, 2 Dy at 2.91–2.93 Å
Fe ×2 at 0.9841 0.3267 0.3409; neighbours 2 Si at 2.44–2.76 Å, 8 Fe at 2.46–3.09 Å, 2 Dy at 2.90–2.92 Å
Fe ×2 at 0.7372 0.9971 0.6325; neighbours 8 Fe at 2.42–2.72 Å, 2 Si at 2.53 Å, 2 Dy at 3.06–3.09 Å
Fe ×2 at 0.7260 0.0030 0.1359; neighbours 8 Fe at 2.41–2.69 Å, 2 Si at 2.60 Å, 2 Dy at 3.03–3.07 Å
Fe ×2 at 0.0033 0.9941 0.7504; neighbours 8 Fe at 2.42–2.46 Å, 2 Si at 2.45–2.54 Å, 2 Dy at 3.23–3.25 Å
Fe ×1 at 0.5000 0.0000 0.0000; neighbours 8 Fe at 2.41–2.45 Å, 2 Si at 2.55 Å, 2 Dy at 3.26 Å
Fe ×1 at 0.5000 0.0000 0.5000; neighbours 8 Fe at 2.43–2.47 Å, 2 Si at 2.45 Å, 2 Dy at 3.21 Å
Fe ×1 at 0.0000 0.5000 0.0000; neighbours 8 Fe at 2.38–2.47 Å, 2 Si at 2.59 Å, 2 Dy at 3.36 Å
Si ×1 at 0.0000 0.5000 0.5000; neighbours 8 Fe at 2.34–2.46 Å, 2 Dy at 3.43 Å
Si ×2 at 0.1171 0.0621 0.5586; neighbours 9 Fe at 2.45–2.76 Å, 1 Si at 2.51 Å, 1 Dy at 3.06 Å
Si ×2 at 0.1023 0.0997 0.0514; neighbours 1 Si at 2.52 Å, 12 Fe at 2.54–2.98 Å, 1 Dy at 3.02 Å
Volume 508.1 Å³ per formula unit, formation energy -61 kcal/mol

---

### Dy2FeSi2
Space group C2/m (No. 12), 20 atoms in the conventional cell
Cell: a = 10.451 Å, b = 4.116 Å, c = 9.940 Å, β = 119.08 °
Dy ×4 at 0.9991 0.0000 0.3268; neighbours 7 Si at 2.87–3.26 Å, 4 Fe at 2.95–3.10 Å, 7 Dy at 3.43–4.12 Å
Dy ×4 at 0.6887 0.5000 0.1074; neighbours 6 Si at 2.85–3.15 Å, 2 Fe at 3.23 Å, 9 Dy at 3.45–4.12 Å
Fe ×4 at 0.2726 0.0000 0.6247; neighbours 4 Si at 2.33–2.48 Å, 6 Dy at 2.95–3.23 Å, 2 Fe at 3.08 Å
Si ×4 at 0.8480 0.5000 0.4358; neighbours 3 Fe at 2.33–2.36 Å, 6 Dy at 2.85–3.26 Å
Si ×4 at 0.9976 0.5000 0.1249; neighbours 1 Fe at 2.48 Å, 1 Si at 2.51 Å, 7 Dy at 2.87–3.15 Å
Volume 93.4 Å³ per formula unit, formation energy -84 kcal/mol

---

### DyFeSi
Space group P4/nmm (No. 129), 6 atoms in the conventional cell, origin choice 2
Cell: a = 4.023 Å, c = 6.472 Å
Dy ×2 at 0.2500 0.2500 0.6821; neighbours 4 Fe at 2.88 Å, 6 Si at 2.97–3.25 Å, 8 Dy at 3.69–4.02 Å
Fe ×2 at 0.7500 0.2500 0.0000; neighbours 4 Si at 2.34 Å, 4 Fe at 2.84 Å, 4 Dy at 2.88 Å
Si ×2 at 0.7500 0.7500 0.8151; neighbours 4 Fe at 2.34 Å, 6 Dy at 2.97–3.25 Å
Volume 52.4 Å³ per formula unit, formation energy -42 kcal/mol

---

### Dy3Fe2Si7
Space group Cmmm (No. 65), 24 atoms in the conventional cell
Cell: a = 4.005 Å, b = 24.400 Å, c = 4.040 Å
Dy ×4 at 0.0000 0.1839 0.5000; neighbours 10 Si at 2.98–3.09 Å, 4 Fe at 3.16 Å, 6 Dy at 3.80–4.04 Å
Dy ×2 at 0.5000 0.0000 0.0000; neighbours 12 Si at 2.84–2.95 Å, 2 Fe at 3.10 Å, 4 Dy at 4.00–4.04 Å
Fe ×4 at 0.5000 0.1271 0.0000; neighbours 5 Si at 2.22–2.27 Å, 5 Dy at 3.10–3.16 Å
Si ×4 at 0.0000 0.9118 0.0000; neighbours 2 Fe at 2.22 Å, 4 Dy at 2.94–3.09 Å
Si ×4 at 0.5000 0.2203 0.0000; neighbours 1 Fe at 2.27 Å, 2 Si at 2.47 Å, 6 Dy at 2.98–3.09 Å
Si ×4 at 0.5000 0.9120 0.5000; neighbours 2 Fe at 2.23 Å, 4 Dy at 2.95–3.08 Å
Si ×2 at 0.0000 0.0000 0.5000; neighbours 4 Dy at 2.84 Å
Volume 197.4 Å³ per formula unit, formation energy -166 kcal/mol

---

Relaxed crystal structures (±0.05 eV per atom)

DyFe6Sn6
Space group Cmmm (No. 65), 130 atoms in the conventional cell
Cell: a = 5.393 Å, b = 46.555 Å, c = 8.884 Å
Dy ×4 at 0.5000 0.6015 0.0000; neighbours 8 Sn at 3.00–3.15 Å, 12 Fe at 3.44–3.52 Å
Dy ×4 at 0.5000 0.8012 0.5000; neighbours 8 Sn at 3.00–3.16 Å, 12 Fe at 3.45–3.51 Å
Dy ×2 at 0.0000 0.5000 0.0000; neighbours 8 Sn at 2.99–3.13 Å, 12 Fe at 3.47 Å
Fe ×16 at 0.7502 0.8500 0.2500; neighbours 4 Fe at 2.69 Å, 6 Sn at 2.70–2.81 Å, 2 Dy at 3.44 Å
Fe ×8 at 0.0000 0.8000 0.7475; neighbours 4 Fe at 2.69 Å, 6 Sn at 2.69–2.81 Å, 2 Dy at 3.48 Å
Fe ×8 at 0.7500 0.7500 0.2530; neighbours 4 Fe at 2.69 Å, 6 Sn at 2.69–2.80 Å, 2 Dy at 3.51 Å
Fe ×16 at 0.2504 0.9500 0.2471; neighbours 6 Sn at 2.69–2.80 Å, 4 Fe at 2.69 Å, 2 Dy at 3.47–3.52 Å
Fe ×8 at 0.5000 0.8999 0.2480; neighbours 6 Sn at 2.68–2.81 Å, 4 Fe at 2.69 Å, 2 Dy at 3.48 Å
Fe ×4 at 0.0000 0.0000 0.7535; neighbours 4 Fe at 2.69 Å, 6 Sn at 2.70–2.81 Å, 2 Dy at 3.47 Å
Sn ×4 at 0.5000 0.9339 0.5000; neighbours 6 Fe at 2.72–2.74 Å, 9 Sn at 3.07–3.44 Å
Sn ×8 at 0.0000 0.7002 0.1628; neighbours 6 Fe at 2.80 Å, 7 Sn at 2.89–3.44 Å, 1 Dy at 3.00 Å
Sn ×4 at 0.5000 0.9328 0.0000; neighbours 6 Fe at 2.68 Å, 3 Sn at 3.11 Å, 3 Dy at 3.13 Å
Sn ×4 at 0.5000 0.6660 0.5000; neighbours 6 Fe at 2.70 Å, 2 Dy at 3.10 Å, 5 Sn at 3.13–3.41 Å
Sn ×4 at 0.5000 0.8679 0.5000; neighbours 6 Fe at 2.69–2.73 Å, 7 Sn at 3.07–3.41 Å, 1 Dy at 3.11 Å
Sn ×4 at 0.0000 0.8319 0.0000; neighbours 6 Fe at 2.69–2.73 Å, 7 Sn at 3.06–3.41 Å, 1 Dy at 3.10 Å
Sn ×4 at 0.0000 0.9668 0.5000; neighbours 6 Fe at 2.73 Å, 9 Sn at 3.09–3.43 Å
Sn ×8 at 0.5000 0.5997 0.3374; neighbours 6 Fe at 2.80 Å, 7 Sn at 2.89–3.44 Å, 1 Dy at 3.00 Å
Sn ×4 at 0.5000 0.7333 0.5000; neighbours 6 Fe at 2.69 Å, 3 Sn at 3.11–3.13 Å, 3 Dy at 3.14–3.16 Å
Sn ×4 at 0.0000 0.7662 0.0000; neighbours 6 Fe at 2.73 Å, 9 Sn at 3.06–3.44 Å
Sn ×4 at 0.0000 0.6342 0.0000; neighbours 6 Fe at 2.70 Å, 2 Dy at 3.10 Å, 5 Sn at 3.12–3.40 Å
Sn ×4 at 0.5000 0.0000 0.3369; neighbours 6 Fe at 2.80 Å, 7 Sn at 2.90–3.43 Å, 1 Dy at 2.99 Å
Sn ×4 at 0.0000 0.9662 0.0000; neighbours 6 Fe at 2.69 Å, 3 Sn at 3.11–3.14 Å, 3 Dy at 3.12–3.15 Å
Volume 223.1 Å³ per formula unit, formation energy -2.23 eV per formula unit

TbDy3Fe8
Space group R3m (No. 160), 36 atoms in the conventional cell
Cell: a = 5.158 Å, c = 25.267 Å
Tb ×3 at 0.6667 0.3333 0.2085; neighbours 12 Fe at 3.02 Å, 4 Dy at 3.16 Å
Dy ×3 at 0.3333 0.6667 0.0418; neighbours 12 Fe at 3.02 Å, 4 Dy at 3.16 Å
Dy ×3 at 0.0000 0.0000 0.0002; neighbours 12 Fe at 3.02 Å, 3 Dy at 3.16 Å, 1 Tb at 3.16 Å
Dy ×3 at 0.3333 0.6667 0.1667; neighbours 12 Fe at 3.02 Å, 1 Dy at 3.16 Å, 3 Tb at 3.16 Å
Fe ×9 at 0.6670 0.8335 0.2711; neighbours 6 Fe at 2.58 Å, 4 Dy at 3.02 Å, 2 Tb at 3.03 Å
Fe ×9 at 0.3332 0.1666 0.1042; neighbours 6 Fe at 2.58 Å, 5 Dy at 3.02 Å, 1 Tb at 3.03 Å
Fe ×3 at 0.0000 0.0000 0.1876; neighbours 6 Fe at 2.58 Å, 3 Tb at 3.02 Å, 3 Dy at 3.02 Å
Fe ×3 at 0.6667 0.3333 0.0210; neighbours 6 Fe at 2.58 Å, 6 Dy at 3.02 Å
Volume 194.0 Å³ per formula unit, formation energy -0.83 eV per formula unit